## Relaxed crystal structure (computed, from a machine-learned potential, ±0.05 eV/atom)

Li2AuGe
Space group F-43m (No. 216), 16 atoms in the conventional cell
Cell: a = 6.123 Å
Li ×4 at 0.5000 0.5000 0.5000; neighbours 4 Ge at 2.65 Å, 4 Li at 2.65 Å, 6 Au at 3.06 Å
Li ×4 at 0.2500 0.7500 0.2500; neighbours 4 Au at 2.65 Å, 4 Li at 2.65 Å, 6 Ge at 3.06 Å
Ge ×4 at 0.2500 0.7500 0.7500; neighbours 10 Li at 2.65–3.06 Å, 4 Au at 2.65 Å
Au ×4 at 0.5000 0.5000 0.0000; neighbours 10 Li at 2.65–3.06 Å, 4 Ge at 2.65 Å
Volume 57.4 Å³ per formula unit, formation energy −0.447 eV/atom
Same arrangement of atoms: Ti2MnSn, Tc2ReAl, TiTaW2, Fe2CoGa